Crystal structures (computed, machine-learned potential, ±5 kJ/mol per atom)

### Li9Co5Mn2O16
Space group P1 (No. 1), 32 atoms in the conventional cell
Cell: a = 5.694 Å, b = 6.340 Å, c = 7.419 Å, α = 89.78 °, β = 79.17 °, γ = 75.84 °
Li ×1 at 0.1342 0.3784 0.1231; neighbours 6 O at 2.05–2.16 Å
Li ×1 at 0.7483 0.7411 0.2405; neighbours 6 O at 2.01–2.19 Å
Li ×1 at 0.0008 0.4998 0.5002; neighbours 6 O at 1.98–2.10 Å
Li ×1 at 0.6270 0.8762 0.6264; neighbours 6 O at 2.08–2.10 Å
Li ×1 at 0.8635 0.6136 0.8845; neighbours 6 O at 2.02–2.17 Å
Li ×1 at 0.5008 0.0057 0.0029; neighbours 6 O at 2.01–2.12 Å
Li ×1 at 0.3796 0.1289 0.3666; neighbours 6 O at 2.04–2.14 Å
Li ×1 at 0.2503 0.2513 0.7552; neighbours 6 O at 1.96–2.14 Å
Li ×1 at 0.6209 0.3787 0.1212; neighbours 6 O at 1.98–2.06 Å
Mn ×1 at 0.9949 0.0054 0.0020; neighbours 6 O at 1.85–1.95 Å
Mn ×1 at 0.5016 0.4981 0.4951; neighbours 6 O at 1.85–1.95 Å
Co ×1 at 0.2522 0.7487 0.2492; neighbours 6 O at 1.89–1.94 Å
Co ×1 at 0.8747 0.1262 0.3743; neighbours 6 O at 1.91 Å
Co ×1 at 0.1249 0.8753 0.6250; neighbours 6 O at 1.90–1.92 Å
Co ×1 at 0.7487 0.2504 0.7520; neighbours 6 O at 1.89–1.94 Å
Co ×1 at 0.3764 0.6228 0.8771; neighbours 6 O at 1.89–1.94 Å
O ×1 at 0.9354 0.2913 0.9315; neighbours 1 Mn at 1.85 Å, 1 Co at 1.91 Å, 4 Li at 1.97–2.13 Å
O ×1 at 0.5371 0.6911 0.0617; neighbours 2 Co at 1.89 Å, 4 Li at 1.99–2.02 Å
O ×1 at 0.7983 0.4311 0.3281; neighbours 1 Mn at 1.85 Å, 1 Co at 1.92 Å, 4 Li at 1.99–2.16 Å
O ×1 at 0.4208 0.7996 0.4405; neighbours 1 Mn at 1.91 Å, 2 Co at 1.92 Å, 3 Li at 2.10–2.12 Å
O ×1 at 0.6691 0.5507 0.6909; neighbours 2 Co at 1.91 Å, 1 Mn at 1.95 Å, 3 Li at 2.07–2.09 Å
O ×1 at 0.2939 0.9253 0.8149; neighbours 2 Co at 1.92–1.94 Å, 1 Mn at 1.94 Å, 3 Li at 2.08–2.12 Å
O ×1 at 0.1685 0.0523 0.1888; neighbours 1 Mn at 1.91 Å, 2 Co at 1.92–1.94 Å, 3 Li at 2.08–2.09 Å
O ×1 at 0.0442 0.1721 0.5642; neighbours 3 Co at 1.90–1.93 Å, 3 Li at 2.09–2.14 Å
O ×1 at 0.3179 0.4542 0.3233; neighbours 1 Mn at 1.86 Å, 1 Co at 1.91 Å, 4 Li at 1.98–2.09 Å
O ×1 at 0.9564 0.8284 0.4367; neighbours 3 Co at 1.90–1.93 Å, 3 Li at 2.08–2.19 Å
O ×1 at 0.2052 0.5747 0.6846; neighbours 2 Co at 1.92–1.94 Å, 1 Mn at 1.94 Å, 3 Li at 2.08–2.17 Å
O ×1 at 0.8310 0.9494 0.8110; neighbours 1 Mn at 1.92 Å, 2 Co at 1.92 Å, 3 Li at 2.08–2.17 Å
O ×1 at 0.0808 0.6991 0.0604; neighbours 2 Co at 1.91 Å, 1 Mn at 1.95 Å, 3 Li at 2.05–2.11 Å
O ×1 at 0.7143 0.0570 0.1854; neighbours 1 Mn at 1.86 Å, 1 Co at 1.92 Å, 4 Li at 2.01–2.07 Å
O ×1 at 0.5792 0.2003 0.5583; neighbours 1 Mn at 1.91 Å, 2 Co at 1.92–1.94 Å, 3 Li at 2.08–2.10 Å
O ×1 at 0.4491 0.3227 0.9245; neighbours 2 Co at 1.89 Å, 4 Li at 1.96–2.06 Å
Volume 254.8 Å³ per formula unit, formation energy -5900 kJ/mol

---

### NaFe12O19
Space group P-3m1 (No. 164), 64 atoms in the conventional cell
Cell: a = 5.849 Å, c = 22.731 Å
Na ×2 at 0.3333 0.6667 0.7496; neighbours 12 O at 2.80–2.93 Å
Fe ×6 at 0.1684 0.8316 0.8896; neighbours 6 O at 1.90–2.10 Å
Fe ×6 at 0.1684 0.8316 0.6104; neighbours 6 O at 1.90–2.10 Å
Fe ×2 at 0.3333 0.6667 0.1913; neighbours 6 O at 1.94–2.03 Å, 1 Fe at 2.67 Å
Fe ×2 at 0.3333 0.6667 0.0279; neighbours 4 O at 1.89 Å
Fe ×2 at 0.3333 0.6667 0.3088; neighbours 6 O at 1.94–2.03 Å, 1 Fe at 2.67 Å
Fe ×1 at 0.0000 0.0000 0.0000; neighbours 6 O at 1.99 Å
Fe ×2 at 0.0000 0.0000 0.2499; neighbours 5 O at 1.85–2.18 Å
Fe ×1 at 0.0000 0.0000 0.5000; neighbours 6 O at 1.99 Å
Fe ×2 at 0.3333 0.6667 0.4721; neighbours 4 O at 1.89 Å
O ×6 at 0.1556 0.8444 0.0533; neighbours 4 Fe at 1.89–2.10 Å
O ×6 at 0.1556 0.8444 0.4467; neighbours 4 Fe at 1.89–2.10 Å
O ×6 at 0.9964 0.4982 0.3494; neighbours 3 Fe at 1.90–1.94 Å, 1 Na at 2.80 Å
O ×6 at 0.0033 0.5016 0.8495; neighbours 3 Fe at 1.90–1.94 Å, 1 Na at 2.82 Å
O ×6 at 0.1828 0.8172 0.2499; neighbours 3 Fe at 1.85–2.03 Å, 2 Na at 2.93 Å
O ×2 at 0.3333 0.6667 0.9449; neighbours 4 Fe at 1.89–2.09 Å
O ×2 at 0.3333 0.6667 0.5551; neighbours 4 Fe at 1.89–2.09 Å
O ×2 at 0.0000 0.0000 0.1541; neighbours 4 Fe at 1.97–2.18 Å
O ×2 at 0.0000 0.0000 0.3459; neighbours 4 Fe at 1.97–2.18 Å
Volume 336.7 Å³ per formula unit, formation energy -5151 kJ/mol

---

### Li2MnAlO4
Space group P2_1/c (No. 14), 32 atoms in the conventional cell
Cell: a = 5.221 Å, b = 5.820 Å, c = 10.906 Å, β = 110.65 °
Li ×4 at 0.5635 0.8417 0.1951; neighbours 5 O at 1.96–2.17 Å
Li ×4 at 0.8061 0.6555 0.4300; neighbours 5 O at 1.98–2.07 Å
Mn ×4 at 0.0630 0.6834 0.1832; neighbours 5 O at 1.87–2.04 Å
Al ×4 at 0.6874 0.3276 0.0579; neighbours 5 O at 1.77–1.93 Å
O ×4 at 0.5940 0.1863 0.1831; neighbours 1 Al at 1.80 Å, 1 Mn at 1.87 Å, 3 Li at 2.01–2.02 Å
O ×4 at 0.6890 0.6425 0.0579; neighbours 2 Al at 1.83–1.93 Å, 1 Mn at 1.96 Å, 2 Li at 2.07–2.17 Å
O ×4 at 0.7978 0.3170 0.4426; neighbours 1 Al at 1.77 Å, 1 Mn at 1.93 Å, 3 Li at 1.96–2.05 Å
O ×4 at 0.9496 0.8333 0.3140; neighbours 1 Al at 1.92 Å, 2 Mn at 1.93–2.04 Å, 2 Li at 1.98 Å
Volume 77.5 Å³ per formula unit, formation energy -2002 kJ/mol

---

### DyH5P3O6
Space group C2 (No. 5), 60 atoms in the conventional cell
Cell: a = 13.969 Å, b = 5.746 Å, c = 11.917 Å, β = 124.13 °
Dy ×2 at 0.0000 0.9859 0.5000; neighbours 6 O at 2.24–2.26 Å
Dy ×2 at 0.5000 0.4766 0.0000; neighbours 6 O at 2.24 Å
P ×4 at 0.8279 0.0554 0.6311; neighbours 1 H at 1.41 Å, 2 O at 1.51 Å
P ×4 at 0.9140 0.4904 0.2730; neighbours 2 H at 1.39 Å, 2 O at 1.51 Å
P ×4 at 0.3139 0.9818 0.9057; neighbours 2 H at 1.39 Å, 2 O at 1.51 Å
H ×4 at 0.0073 0.5041 0.2599; neighbours 1 P at 1.40 Å
H ×4 at 0.2075 0.9795 0.8908; neighbours 1 P at 1.39 Å
H ×4 at 0.8151 0.4860 0.1411; neighbours 1 P at 1.39 Å
H ×4 at 0.2878 0.9902 0.7740; neighbours 1 P at 1.40 Å
H ×4 at 0.2138 0.4844 0.5816; neighbours 1 P at 1.41 Å
O ×4 at 0.3760 0.7564 0.9720; neighbours 1 P at 1.51 Å, 1 Dy at 2.25 Å
O ×4 at 0.3772 0.2016 0.9800; neighbours 1 P at 1.51 Å, 1 Dy at 2.24 Å
O ×4 at 0.9083 0.9580 0.7726; neighbours 1 P at 1.51 Å, 1 Dy at 2.26 Å
O ×4 at 0.8515 0.9848 0.5261; neighbours 1 P at 1.52 Å, 1 Dy at 2.26 Å
O ×4 at 0.9201 0.2631 0.3403; neighbours 1 P at 1.51 Å, 1 Dy at 2.24 Å
O ×4 at 0.9103 0.7087 0.3410; neighbours 1 P at 1.51 Å, 1 Dy at 2.24 Å
Volume 198.0 Å³ per formula unit, formation energy -2375 kJ/mol

---

### Li2VO3
Space group P-1 (No. 2), 12 atoms in the conventional cell
Cell: a = 4.880 Å, b = 4.982 Å, c = 5.074 Å, α = 99.10 °, β = 101.64 °, γ = 119.02 °
Li ×1 at 0.5000 0.0000 0.0000; neighbours 6 O at 2.04–2.13 Å
Li ×1 at 0.0000 0.5000 0.5000; neighbours 6 O at 2.00–2.11 Å
Li ×2 at 0.1645 0.3477 0.9893; neighbours 6 O at 2.02–2.24 Å
V ×2 at 0.3403 0.1849 0.4920; neighbours 6 O at 1.81–2.08 Å, 1 V at 2.72 Å
O ×2 at 0.7141 0.2250 0.7287; neighbours 2 V at 1.87–2.03 Å, 4 Li at 2.04–2.11 Å
O ×2 at 0.4285 0.5801 0.7344; neighbours 2 V at 1.91–1.94 Å, 4 Li at 2.00–2.13 Å
O ×2 at 0.9369 0.0749 0.2755; neighbours 2 V at 1.81–2.08 Å, 4 Li at 2.08–2.24 Å
Volume 50.4 Å³ per formula unit, formation energy -1443 kJ/mol

---

### Pb2U5O22
Space group P1 (No. 1), 58 atoms in the conventional cell
Cell: a = 6.974 Å, b = 11.472 Å, c = 12.383 Å, α = 104.01 °, β = 90.72 °, γ = 90.93 °
U ×1 at 0.5179 0.9195 0.1099; neighbours 7 O at 1.99–3.03 Å
U ×1 at 0.0258 0.5822 0.3894; neighbours 7 O at 1.92–2.79 Å
U ×1 at 0.4583 0.0791 0.8858; neighbours 7 O at 1.81–2.64 Å
U ×1 at 0.9727 0.4197 0.6104; neighbours 7 O at 2.00–2.79 Å
U ×1 at 0.5055 0.3042 0.7286; neighbours 7 O at 1.78–2.46 Å
U ×1 at 0.9993 0.1970 0.7746; neighbours 7 O at 1.78–2.60 Å
U ×1 at 0.4966 0.6924 0.2692; neighbours 7 O at 1.77–2.51 Å
U ×1 at 0.9959 0.8005 0.2259; neighbours 7 O at 1.77–2.42 Å
U ×1 at 0.4986 0.5034 0.5024; neighbours 6 O at 1.94–2.26 Å
U ×1 at 0.9952 0.0009 0.0028; neighbours 6 O at 1.93–2.26 Å
Pb ×1 at 0.5488 0.1513 0.4039; neighbours 6 O at 2.07–2.83 Å
Pb ×1 at 0.0729 0.3525 0.0980; neighbours 6 O at 2.04–3.03 Å
Pb ×1 at 0.4445 0.8554 0.5901; neighbours 6 O at 2.06–2.81 Å
Pb ×1 at 0.9709 0.6450 0.9022; neighbours 6 O at 2.06–3.04 Å
O ×1 at 0.5183 0.0677 0.2325; neighbours 1 U at 1.99 Å, 1 Pb at 2.11 Å
O ×1 at 0.0011 0.4356 0.2761; neighbours 1 U at 1.92 Å, 1 Pb at 2.25 Å
O ×1 at 0.4747 0.9351 0.7694; neighbours 1 U at 1.92 Å, 1 Pb at 2.19 Å
O ×1 at 0.9888 0.5727 0.7301; neighbours 1 U at 2.00 Å, 1 Pb at 2.10 Å
O ×1 at 0.5721 0.7399 0.9614; neighbours 1 O at 1.27 Å, 1 U at 2.44 Å, 1 Pb at 3.04 Å
O ×1 at 0.1011 0.7305 0.5096; neighbours 1 O at 1.40 Å, 1 U at 2.03 Å, 1 Pb at 2.81 Å
O ×1 at 0.4159 0.2080 0.9991; neighbours 1 U at 1.81 Å, 1 Pb at 3.03 Å
O ×1 at 0.8957 0.2747 0.4860; neighbours 1 O at 1.39 Å, 1 U at 2.03 Å, 1 Pb at 2.83 Å
O ×1 at 0.4759 0.4117 0.8573; neighbours 1 U at 1.78 Å
O ×1 at 0.9641 0.0914 0.6446; neighbours 1 U at 1.78 Å
O ×1 at 0.5268 0.5907 0.1383; neighbours 1 U at 1.77 Å
O ×1 at 0.0342 0.9064 0.3552; neighbours 1 U at 1.77 Å
O ×1 at 0.5420 0.1965 0.5931; neighbours 1 U at 1.85 Å, 1 Pb at 2.27 Å
O ×1 at 0.0474 0.3080 0.9097; neighbours 1 U at 1.86 Å, 1 Pb at 2.27 Å
O ×1 at 0.4654 0.8070 0.4012; neighbours 1 U at 1.85 Å, 1 Pb at 2.28 Å
O ×1 at 0.9499 0.6920 0.0895; neighbours 1 U at 1.86 Å, 1 Pb at 2.26 Å
O ×1 at 0.4954 0.3306 0.4152; neighbours 1 U at 2.01 Å, 1 Pb at 2.07 Å
O ×1 at 0.9970 0.1730 0.0863; neighbours 1 U at 1.99 Å, 1 Pb at 2.09 Å
O ×1 at 0.4957 0.6776 0.5890; neighbours 1 U at 2.03 Å, 1 Pb at 2.07 Å
O ×1 at 0.9894 0.8271 0.9139; neighbours 1 U at 2.03 Å, 1 Pb at 2.06 Å
O ×1 at 0.5791 0.4536 0.6349; neighbours 3 U at 1.94–2.79 Å
O ×1 at 0.0822 0.0517 0.8702; neighbours 3 U at 1.97–2.64 Å
O ×1 at 0.4208 0.5530 0.3677; neighbours 3 U at 1.96–2.79 Å
O ×1 at 0.9485 0.9521 0.1390; neighbours 3 U at 1.93–3.03 Å
O ×1 at 0.8299 0.3418 0.7221; neighbours 3 U at 2.08–2.30 Å
O ×1 at 0.3181 0.1656 0.7714; neighbours 3 U at 2.15–2.26 Å
O ×1 at 0.1727 0.6595 0.2740; neighbours 3 U at 2.12–2.29 Å
O ×1 at 0.6730 0.8367 0.2087; neighbours 3 U at 2.03–2.32 Å
O ×1 at 0.6860 0.1707 0.8195; neighbours 3 U at 2.17–2.46 Å
O ×1 at 0.1862 0.3357 0.6735; neighbours 3 U at 2.03–2.60 Å
O ×1 at 0.3162 0.8248 0.1707; neighbours 3 U at 2.02–2.51 Å
O ×1 at 0.8140 0.6741 0.3201; neighbours 3 U at 2.12–2.42 Å
O ×1 at 0.6705 0.9982 0.9958; neighbours 3 U at 2.14–2.35 Å
O ×1 at 0.1760 0.4854 0.5137; neighbours 3 U at 2.11–2.35 Å
O ×1 at 0.3141 0.9758 0.0175; neighbours 3 U at 2.02–2.45 Å
O ×1 at 0.8196 0.5217 0.4884; neighbours 3 U at 2.12–2.38 Å
O ×1 at 0.8529 0.1654 0.4111; neighbours 1 O at 1.39 Å, 1 Pb at 2.12 Å
O ×1 at 0.3513 0.3645 0.1524; neighbours 1 Pb at 2.04 Å
O ×1 at 0.1419 0.8422 0.5824; neighbours 1 O at 1.40 Å, 1 Pb at 2.11 Å
O ×1 at 0.6441 0.6508 0.8930; neighbours 1 O at 1.27 Å, 1 Pb at 2.28 Å
O ×1 at 0.8349 0.4330 0.0511; neighbours 1 Pb at 2.06 Å
O ×1 at 0.3262 0.0595 0.4591; neighbours 1 Pb at 2.08 Å
O ×1 at 0.2005 0.5672 0.9650; neighbours 1 Pb at 2.08 Å
O ×1 at 0.6877 0.9378 0.5477; neighbours 1 Pb at 2.06 Å
Volume 480.5 Å³ per formula unit, formation energy -5912 kJ/mol

---

### ZrNbCo4
Space group F-43m (No. 216), 24 atoms in the conventional cell
Cell: a = 6.822 Å
Zr ×4 at 0.0000 0.5000 0.0000; neighbours 12 Co at 2.83 Å, 4 Nb at 2.95 Å
Nb ×4 at 0.2500 0.7500 0.2500; neighbours 12 Co at 2.83 Å, 4 Zr at 2.95 Å
Co ×16 at 0.8749 0.8749 0.1251; neighbours 6 Co at 2.41 Å, 3 Zr at 2.83 Å, 3 Nb at 2.83 Å
Volume 79.4 Å³ per formula unit, formation energy -136 kJ/mol
Same arrangement of atoms: TmCu4In, CaAu4Bi, DyPdCu4, DyHoMn4

---

### Li3MnVP3O12
Space group P1 (No. 1), 80 atoms in the conventional cell
Cell: a = 8.632 Å, b = 8.638 Å, c = 13.975 Å, α = 76.23 °, β = 75.93 °, γ = 60.93 °
Li: neighbours 5 to 6 O at 1.93–2.48 Å
Mn: neighbours 6 O at 1.86–2.31 Å
V: neighbours 6 O at 1.90–2.09 Å
P: neighbours 4 O at 1.50–1.56 Å
O: neighbours 1 P at 1.50–1.56 Å, 0 to 1 V at 1.90–2.09 Å, 0 to 2 Li at 1.93–2.48 Å, 0 to 1 Mn at 1.86–2.31 Å
Volume 218.6 Å³ per formula unit, formation energy -4889 kJ/mol